# Crystal structures (calculated, machine-learned potential, ±0.7 kcal/mol per atom)

BaMg6CdO8
Space group Pm (No. 6), 16 atoms in the conventional cell
Cell: a = 3.504 Å, b = 4.222 Å, c = 13.594 Å, β = 97.31 °
Ba ×1 at 0.1775 0.5000 0.9229
Mg ×1 at 0.4499 0.5000 0.4620
Mg ×1 at 0.9864 0.0000 0.5362
Mg ×1 at 0.0582 0.5000 0.6806
Mg ×1 at 0.8409 0.5000 0.2394
Mg ×1 at 0.5974 0.0000 0.7615
Mg ×1 at 0.3768 0.0000 0.3155
Cd ×1 at 0.7559 0.0000 0.0795
O ×1 at 0.5955 0.5000 0.7556
O ×1 at 0.3768 0.5000 0.3138
O ×1 at 0.0608 0.0000 0.6869
O ×1 at 0.8413 0.0000 0.2448
O ×1 at 0.7794 0.5000 0.0890
O ×1 at 0.9855 0.5000 0.5342
O ×1 at 0.6671 0.0000 0.9141
O ×1 at 0.4507 0.0000 0.4640
Volume 199.5 Å³ per formula unit, formation energy -1020 kcal/mol

Ba3CdNb2O9
Space group P-3m1 (No. 164), 15 atoms in the conventional cell
Cell: a = 5.854 Å, c = 7.229 Å
Ba ×1 at 0.0000 0.0000 0.0000
Ba ×2 at 0.3333 0.6667 0.6680
Nb ×2 at 0.3333 0.6667 0.1705
Cd ×1 at 0.0000 0.0000 0.5000
O ×6 at 0.1762 0.8238 0.3144
O ×3 at 0.5000 0.0000 0.0000
Volume 214.6 Å³ per formula unit, formation energy -1041 kcal/mol
Same arrangement of atoms: Ba3MgNb2O9, Ba3CaTa2O9, Ba3ZnTa2O9, Ba3NiNb2O9

BaCdO2
Space group Pnma (No. 62), 16 atoms in the conventional cell
Cell: a = 6.132 Å, b = 3.639 Å, c = 11.893 Å
Ba ×4 at 0.3959 0.7500 0.8578
Cd ×4 at 0.9056 0.2500 0.8928
O ×4 at 0.2792 0.7500 0.5185
O ×4 at 0.8581 0.7500 0.2486
Volume 66.3 Å³ per formula unit, formation energy -198 kcal/mol